## Mixtures of solids and their lowest-energy products at 0 K (calculated)

5 PtCl2 + 2 Ta = 5 Pt + 2 TaCl5
Formation energies (kJ/mol): PtCl2 -132.4; Ta 0.0; Pt 0.0; TaCl5 -872.9.
ΔE = 5×(0.0) + 2×(-872.9) − 5×(-132.4) − 2×(0.0) ≈ -1084 ± 30 kJ/mol

15 EuS + 3 Np2S5 = 5 Eu3S4 + 2 Np3S5
Formation energies (kJ/mol): EuS -478.1; Np2S5 -1053.3; Eu3S4 -1466.9; Np3S5 -1539.6.
ΔE = 5×(-1466.9) + 2×(-1539.6) − 15×(-478.1) − 3×(-1053.3) ≈ -82 ± 90 kJ/mol

RhF3 + 3 Tl = Rh + 3 TlF
Formation energies (kJ/mol): RhF3 -634; Tl 0; Rh 0; TlF -326.
ΔE = 1×(0) + 3×(-326) − 1×(-634) − 3×(0) = -344 ± 13 kJ/mol

CaBr2 + Be: no products of lower energy found

MoO3 + PdO: no products of lower energy found

3 AsCl5 + 5 Tl = 3 AsCl3 + Tl2Cl3 + 3 TlCl
Formation energies (kJ/mol): AsCl5 -342.1; Tl 0.0; AsCl3 -325.9; Tl2Cl3 -486.5; TlCl -202.5.
ΔE = 3×(-325.9) + 1×(-486.5) + 3×(-202.5) − 3×(-342.1) − 5×(0.0) ≈ -1045 ± 40 kJ/mol

PbBr2 + PBr5: no products of lower energy found

As2S3 + U = As + AsS + US2
Formation energies (kJ/mol): As2S3 -88; U 0; As 0; AsS -33; US2 -530.
ΔE = 1×(0) + 1×(-33) + 1×(-530) − 1×(-88) − 1×(0) = -475 ± 50 kJ/mol

17 Dy2O3 + 16 MoO2 = Dy4Mo4O11 + 6 Dy5Mo2O12
Formation energies (kJ/mol): Dy2O3 -1871.33; MoO2 -588.01; Dy4Mo4O11 -5398.05; Dy5Mo2O12 -6117.11.
ΔE = 1×(-5398.05) + 6×(-6117.11) − 17×(-1871.33) − 16×(-588.01) ≈ -880 ± 60 kJ/mol

TlI + NaI: no products of lower energy found

* * *

GeS2 + Gd2S3: no products of lower energy found
OsCl4 + DyCl3: no products of lower energy found